Crystal structure (calculated, machine-learned potential, ±0.7 kcal/mol per atom)

MgBiSbO5
Space group P2_1/c (No. 14), 32 atoms in the conventional cell
Cell: a = 5.347 Å, b = 11.905 Å, c = 8.085 Å, β = 112.42 °
Mg ×4; neighbours 6 O at 1.99–2.17 Å
Bi ×4; neighbours 6 O at 2.13–2.77 Å
Sb ×4; neighbours 4 O at 1.86–1.88 Å
O ×4; neighbours 1 Sb at 1.87 Å, 1 Mg at 2.15 Å, 1 Bi at 2.40 Å
O ×4; neighbours 1 Sb at 1.87 Å, 1 Mg at 2.09 Å, 1 Bi at 2.34 Å
O ×4; neighbours 1 Sb at 1.86 Å, 1 Mg at 1.99 Å, 1 Bi at 2.77 Å
O ×4; neighbours 2 Mg at 2.11–2.17 Å, 2 Bi at 2.13–2.21 Å
O ×4; neighbours 1 Sb at 1.88 Å, 1 Mg at 2.07 Å, 1 Bi at 2.40 Å
Volume 118.9 Å³ per formula unit, formation energy −327 kcal/mol